# Lowest-energy products of mixtures of solids, 0 K (calculated, from a machine-learned potential)

Lu2S3 + Yb2S3: no products of lower energy found
HF + MnF4: no products of lower energy found


CeI3 + Zn: no products of lower energy found

MoTe2 + PtTe2: no products of lower energy found

ZnO + Cs2O → Cs2ZnO2
Formation energies (eV): ZnO −3.65; Cs2O −3.52; Cs2ZnO2 −7.71.
ΔE = 1×(−7.71) − 1×(−3.65) − 1×(−3.52) = −0.54 ± 0.08 eV